# Relaxed crystal structures (calculated, machine-learned potential, ±0.05 eV/atom)

CeNi9Ge4
Space group I4/mcm (No. 140), 56 atoms in the conventional cell
Cell: a = 7.909 Å, c = 11.703 Å
Ce ×4 at 0.5000 0.5000 0.2500
Ni ×16 at 0.1250 0.6250 0.3182
Ni ×16 at 0.5684 0.7038 0.5000
Ni ×4 at 0.0000 0.5000 0.5000
Ge ×16 at 0.3268 0.8268 0.3783
Volume 183.0 Å³ per formula unit, formation energy -0.475 eV/atom

CePS
Space group Pnma (No. 62), 24 atoms in the conventional cell
Cell: a = 5.586 Å, b = 5.507 Å, c = 16.990 Å
Ce ×4 at 0.5188 0.7500 0.8515
Ce ×4 at 0.9826 0.7500 0.1371
P ×8 at 0.8047 0.9564 0.5027
S ×4 at 0.5149 0.7500 0.6810
S ×4 at 0.9839 0.7500 0.3111
Volume 65.3 Å³ per formula unit, formation energy -1.861 eV/atom

EuAuCd
Space group Pnma (No. 62), 12 atoms in the conventional cell
Cell: a = 7.512 Å, b = 4.506 Å, c = 8.728 Å
Eu ×4 at 0.9634 0.2500 0.8177
Cd ×4 at 0.1431 0.7500 0.5620
Au ×4 at 0.2620 0.7500 0.8750
Volume 73.9 Å³ per formula unit, formation energy -0.597 eV/atom

CsSrMg14
Space group P-6m2 (No. 187), 16 atoms in the conventional cell
Cell: a = 6.879 Å, c = 10.663 Å
Cs ×1 at 0.6667 0.3333 0.0000
Sr ×1 at 0.6667 0.3333 0.5000
Mg ×3 at 0.6772 0.8386 0.0000
Mg ×3 at 0.6756 0.8378 0.5000
Mg ×6 at 0.8477 0.1523 0.2563
Mg ×2 at 0.3333 0.6667 0.2491
Volume 436.9 Å³ per formula unit, formation energy 0.173 eV/atom

Rb2Be2CdO6F8
Space group P1 (No. 1), 38 atoms in the conventional cell
Cell: a = 6.025 Å, b = 6.565 Å, c = 15.253 Å, α = 92.55 °, β = 91.90 °, γ = 103.14 °
Rb ×1 at 0.4894 0.0699 0.8684
Rb ×1 at 0.6836 0.9290 0.1590
Rb ×1 at 0.3250 0.1974 0.3585
Rb ×1 at 0.2943 0.3606 0.5983
Be ×1 at 0.1917 0.0045 0.0972
Be ×1 at 0.5481 0.5480 0.9719
Be ×1 at 0.3058 0.8694 0.5963
Be ×1 at 0.8494 0.3025 0.4511
Cd ×1 at 0.0835 0.4776 0.0254
Cd ×1 at 0.8419 0.7989 0.5207
O ×1 at 0.6882 0.3770 0.1715
O ×1 at 0.1428 0.5515 0.7784
O ×1 at 0.7512 0.8112 0.7417
O ×1 at 0.1547 0.6511 0.2776
O ×1 at 0.1705 0.4876 0.2336
O ×1 at 0.6686 0.6257 0.7378
O ×1 at 0.0218 0.3659 0.7703
O ×1 at 0.6693 0.4924 0.2329
O ×1 at 0.9806 0.0430 0.9070
O ×1 at 0.1051 0.6661 0.8419
O ×1 at 0.7998 0.8270 0.3620
O ×1 at 0.3166 0.7296 0.3325
F ×1 at 0.0407 0.1686 0.0785
F ×1 at 0.7323 0.4149 0.9769
F ×1 at 0.5023 0.7628 0.5715
F ×1 at 0.0886 0.4372 0.4453
F ×1 at 0.8379 0.1397 0.5246
F ×1 at 0.0793 0.7008 0.6139
F ×1 at 0.3192 0.4114 0.9237
F ×1 at 0.3901 0.0322 0.0396
F ×1 at 0.0314 0.7743 0.0806
F ×1 at 0.4511 0.5848 0.0647
F ×1 at 0.2194 0.9666 0.5122
F ×1 at 0.6917 0.4600 0.4740
F ×1 at 0.2589 0.0240 0.1958
F ×1 at 0.6336 0.7434 0.9258
F ×1 at 0.3709 0.0205 0.6747
F ×1 at 0.7706 0.1730 0.3639
Volume 293.2 Å³ per formula unit, formation energy -1.924 eV/atom

MgNiBiP2O9
Space group P2_12_12_1 (No. 19), 56 atoms in the conventional cell
Cell: a = 6.403 Å, b = 8.358 Å, c = 12.882 Å
Mg ×4 at 0.2412 0.7209 0.7854
Ni ×4 at 0.0534 0.7546 0.9958
Bi ×4 at 0.2829 0.1219 0.9065
P ×4 at 0.7568 0.0625 0.9088
P ×4 at 0.2191 0.0966 0.6761
O ×4 at 0.4993 0.3715 0.3731
O ×4 at 0.3907 0.0841 0.5923
O ×4 at 0.7120 0.1103 0.4422
O ×4 at 0.3063 0.8225 0.9273
O ×4 at 0.2119 0.9407 0.7357
O ×4 at 0.8934 0.9227 0.3158
O ×4 at 0.0443 0.6368 0.6346
O ×4 at 0.2298 0.7671 0.2527
O ×4 at 0.3367 0.6600 0.5018
Volume 172.4 Å³ per formula unit, formation energy -2.095 eV/atom

Li2MnF4
Space group Imma (No. 74), 56 atoms in the conventional cell
Cell: a = 6.563 Å, b = 12.083 Å, c = 7.501 Å
Li ×4 at 0.5000 0.0000 0.0000
Li ×8 at 0.2500 0.6199 0.2500
Li ×4 at 0.0000 0.7500 0.5263
Mn ×8 at 0.5000 0.8768 0.5551
F ×16 at 0.1960 0.6232 0.4930
F ×8 at 0.0000 0.5233 0.2001
F ×4 at 0.5000 0.7500 0.7289
F ×4 at 0.5000 0.7500 0.3308
Volume 74.4 Å³ per formula unit, formation energy -3.039 eV/atom

Ti2OsIr
Space group Fm-3m (No. 225), 16 atoms in the conventional cell
Cell: a = 6.161 Å
Ti ×8 at 0.2500 0.2500 0.7500
Ir ×4 at 0.0000 0.0000 0.0000
Os ×4 at 0.5000 0.0000 0.0000
Volume 58.5 Å³ per formula unit, formation energy -0.706 eV/atom